Relaxed crystal structures (calculated, ±0.07 eV per atom)

ZnFeF6
Space group P-1 (No. 2), 8 atoms in the conventional cell
Cell: a = 4.873 Å, b = 4.971 Å, c = 5.222 Å, α = 63.79 °, β = 63.23 °, γ = 61.51 °
Zn ×1 at 0.5000 0.5000 0.5000; neighbours 6 F at 1.91–2.09 Å
Fe ×1 at 0.0000 0.0000 0.0000; neighbours 6 F at 1.77–1.93 Å
F ×2 at 0.3564 0.1020 0.7673; neighbours 1 Fe at 1.77 Å, 1 Zn at 2.09 Å
F ×2 at 0.0941 0.7716 0.7704; neighbours 1 Fe at 1.77 Å, 1 Zn at 2.09 Å
F ×2 at 0.2470 0.6269 0.2478; neighbours 1 Zn at 1.91 Å, 1 Fe at 1.93 Å
Volume 95.0 Å³ per formula unit, formation energy -17.57 eV per formula unit

---

C4H12Cl4N6S3
Space group P1 (No. 1), 58 atoms in the conventional cell
Cell: a = 9.027 Å, b = 9.086 Å, c = 9.345 Å, α = 86.48 °, β = 88.68 °, γ = 86.33 °
H ×1 at 0.6900 0.2468 0.9594; neighbours 1 N at 1.02 Å
H ×1 at 0.0639 0.3947 0.7029; neighbours 1 N at 1.01 Å
H ×1 at 0.3479 0.3532 0.5332; neighbours 1 N at 1.02 Å
H ×1 at 0.7013 0.4706 0.9964; neighbours 1 S at 1.35 Å
H ×1 at 0.0978 0.0718 0.6210; neighbours 1 N at 1.01 Å
H ×1 at 0.3482 0.8887 0.9852; neighbours 1 N at 1.01 Å
H ×1 at 0.9918 0.3388 0.8626; neighbours 1 N at 1.01 Å
H ×1 at 0.1673 0.3010 0.5082; neighbours 1 N at 1.01 Å
H ×1 at 0.6354 0.3915 0.7430; neighbours 1 N at 1.02 Å
H ×1 at 0.3852 0.7126 0.6613; neighbours 1 N at 1.02 Å
H ×1 at 0.2423 0.9444 0.6836; neighbours 1 N at 1.03 Å
H ×1 at 0.5023 0.0291 0.3249; neighbours 1 S at 1.36 Å
H ×1 at 0.4634 0.9672 0.7108; neighbours 1 S at 1.37 Å
H ×1 at 0.7188 0.0862 0.3372; neighbours 1 N at 1.02 Å
H ×1 at 0.5561 0.3171 0.3586; neighbours 1 N at 1.02 Å
H ×1 at 0.3648 0.5654 0.3152; neighbours 1 N at 1.02 Å
H ×1 at 0.9817 0.6837 0.4742; neighbours 1 S at 1.36 Å
H ×1 at 0.0468 0.6394 0.1083; neighbours 1 N at 1.01 Å
H ×1 at 0.6331 0.0963 0.0694; neighbours 1 N at 1.01 Å
H ×1 at 0.8872 0.9793 0.3499; neighbours 1 N at 1.01 Å
H ×1 at 0.3217 0.5064 0.0256; neighbours 1 S at 1.36 Å
H ×1 at 0.7062 0.6504 0.3938; neighbours 1 N at 1.02 Å
H ×1 at 0.9363 0.6836 0.2598; neighbours 1 N at 1.02 Å
H ×1 at 0.3287 0.7203 0.0850; neighbours 1 N at 1.02 Å
C ×1 at 0.3516 0.7101 0.8654; neighbours 2 N at 1.29–1.34 Å, 1 S at 1.77 Å
C ×1 at 0.3041 0.1470 0.6141; neighbours 2 N at 1.32 Å, 1 S at 1.74 Å
C ×1 at 0.8630 0.8579 0.8542; neighbours 4 Cl at 1.76 Å
C ×1 at 0.8427 0.3647 0.7067; neighbours 2 N at 1.28–1.39 Å, 1 S at 1.76 Å
C ×1 at 0.1576 0.6241 0.2946; neighbours 2 N at 1.29–1.34 Å, 1 S at 1.78 Å
C ×1 at 0.1409 0.1457 0.1454; neighbours 3 Cl at 1.70 Å
C ×1 at 0.7051 0.8606 0.3652; neighbours 2 N at 1.28–1.35 Å, 1 S at 1.77 Å
C ×1 at 0.6181 0.2910 0.1640; neighbours 2 N at 1.29–1.35 Å, 1 S at 1.78 Å
S ×1 at 0.3372 0.5161 0.8807; neighbours 1 H at 1.36 Å, 1 C at 1.77 Å
S ×1 at 0.4864 0.1114 0.6684; neighbours 1 H at 1.37 Å, 1 C at 1.74 Å
S ×1 at 0.1310 0.6529 0.4808; neighbours 1 H at 1.36 Å, 1 C at 1.78 Å
S ×1 at 0.8304 0.3739 0.5188; neighbours 1 C at 1.76 Å
S ×1 at 0.5097 0.8795 0.3465; neighbours 1 H at 1.36 Å, 1 C at 1.77 Å
S ×1 at 0.6627 0.4782 0.1365; neighbours 1 H at 1.35 Å, 1 C at 1.78 Å
N ×1 at 0.2694 0.2768 0.5481; neighbours 2 H at 1.01–1.02 Å, 1 C at 1.32 Å
N ×1 at 0.3406 0.7785 0.9889; neighbours 2 H at 1.01 Å, 1 C at 1.34 Å
N ×1 at 0.2064 0.0465 0.6391; neighbours 2 H at 1.01–1.03 Å, 1 C at 1.32 Å
N ×1 at 0.3696 0.7815 0.7430; neighbours 1 H at 1.02 Å, 1 C at 1.29 Å
N ×1 at 0.9863 0.3349 0.7548; neighbours 2 H at 1.01 Å, 1 C at 1.39 Å
N ×1 at 0.7333 0.3744 0.7956; neighbours 1 H at 1.02 Å, 1 C at 1.28 Å
N ×1 at 0.2843 0.5813 0.2403; neighbours 1 H at 1.02 Å, 1 C at 1.29 Å
N ×1 at 0.0366 0.6536 0.2141; neighbours 2 H at 1.01 Å, 1 C at 1.34 Å
N ×1 at 0.5672 0.2386 0.2852; neighbours 1 H at 1.02 Å, 1 C at 1.29 Å
N ×1 at 0.7758 0.9877 0.3603; neighbours 2 H at 1.01 Å, 1 C at 1.35 Å
N ×1 at 0.6417 0.2058 0.0515; neighbours 2 H at 1.01 Å, 1 C at 1.35 Å
N ×1 at 0.7761 0.7340 0.3835; neighbours 1 H at 1.02 Å, 1 C at 1.28 Å
Cl ×1 at 0.9624 0.9759 0.9540; neighbours 1 C at 1.76 Å
Cl ×1 at 0.9706 0.6902 0.8361; neighbours 1 C at 1.77 Å
Cl ×1 at 0.6940 0.8215 0.9444; neighbours 1 C at 1.77 Å
Cl ×1 at 0.5284 0.4966 0.5246
Cl ×1 at 0.8271 0.9416 0.6821; neighbours 1 C at 1.76 Å
Cl ×1 at 0.1617 0.0184 0.2870; neighbours 1 C at 1.71 Å
Cl ×1 at 0.0213 0.2953 0.1685; neighbours 1 C at 1.70 Å
Cl ×1 at 0.2929 0.1700 0.0372; neighbours 1 C at 1.70 Å
Volume 381.6 Å³ per formula unit, formation energy -2.89 eV per formula unit

---

NaUHOF5
Space group Pbcn (No. 60), 72 atoms in the conventional cell
Cell: a = 6.956 Å, b = 8.686 Å, c = 15.031 Å
Na ×8 at 0.2705 0.1422 0.6799; neighbours 4 F at 2.20–2.39 Å, 2 O at 2.44 Å
U ×8 at 0.1664 0.1683 0.9595; neighbours 9 F at 2.15–2.41 Å
H ×8 at 0.5377 0.3845 0.7018; neighbours 1 O at 0.96 Å
O ×4 at 0.5000 0.9671 0.7500; neighbours 2 Na at 2.44 Å
O ×4 at 0.5000 0.3178 0.7500; neighbours 2 H at 0.96 Å, 2 Na at 2.45 Å
F ×8 at 0.1536 0.1524 0.8168; neighbours 1 U at 2.15 Å, 1 Na at 2.21 Å
F ×8 at 0.9912 0.3015 0.0748; neighbours 2 U at 2.33–2.41 Å, 1 Na at 2.34 Å
F ×8 at 0.3689 0.2127 0.0785; neighbours 1 Na at 2.20 Å, 2 U at 2.31–2.38 Å
F ×8 at 0.9147 0.9957 0.9238; neighbours 2 U at 2.33–2.37 Å, 1 Na at 2.39 Å
F ×8 at 0.2141 0.4241 0.9337; neighbours 2 U at 2.28–2.31 Å
Volume 113.5 Å³ per formula unit, formation energy -26.52 eV per formula unit

---

Rb3Bi2I9
Space group P2_1/c (No. 14), 56 atoms in the conventional cell
Cell: a = 14.515 Å, b = 8.010 Å, c = 25.019 Å, β = 123.38 °
Rb ×4 at 0.0296 0.9660 0.3887; neighbours 9 I at 3.62–4.48 Å
Rb ×4 at 0.6377 0.4689 0.4444; neighbours 9 I at 3.60–4.47 Å
Rb ×4 at 0.6837 0.5342 0.2188; neighbours 9 I at 3.61–4.65 Å
Bi ×4 at 0.8245 0.5027 0.6565; neighbours 6 I at 2.95–3.22 Å
Bi ×4 at 0.6786 0.9881 0.3448; neighbours 6 I at 2.94–3.26 Å
I ×4 at 0.0885 0.4163 0.4227; neighbours 1 Bi at 2.95 Å, 3 Rb at 3.63–4.48 Å
I ×4 at 0.5242 0.3189 0.2843; neighbours 2 Bi at 3.24–3.26 Å, 3 Rb at 3.60–3.90 Å
I ×4 at 0.7617 0.3989 0.7556; neighbours 2 Bi at 3.19 Å, 3 Rb at 3.61–4.65 Å
I ×4 at 0.5827 0.5820 0.9199; neighbours 1 Bi at 2.94 Å, 3 Rb at 3.62–4.47 Å
I ×4 at 0.8581 0.3083 0.9476; neighbours 1 Bi at 2.95 Å, 3 Rb at 3.70–3.96 Å
I ×4 at 0.1862 0.1835 0.1148; neighbours 1 Bi at 2.94 Å, 3 Rb at 3.70–3.98 Å
I ×4 at 0.2855 0.6933 0.9143; neighbours 1 Bi at 2.95 Å, 3 Rb at 3.63–4.03 Å
I ×4 at 0.6195 0.8026 0.0774; neighbours 1 Bi at 2.95 Å, 3 Rb at 3.71–3.93 Å
I ×4 at 0.0583 0.3254 0.7549; neighbours 2 Bi at 3.22 Å, 3 Rb at 3.61–3.96 Å
Volume 607.3 Å³ per formula unit, formation energy -13.84 eV per formula unit

---

Co4GeC13O13
Space group P-1 (No. 2), 62 atoms in the conventional cell
Cell: a = 7.971 Å, b = 8.678 Å, c = 15.535 Å, α = 88.74 °, β = 75.14 °, γ = 69.34 °
Co ×2 at 0.8205 0.1449 0.6887; neighbours 3 C at 1.78–1.82 Å, 1 Ge at 2.28 Å, 2 Co at 2.61 Å
Co ×2 at 0.5141 0.2398 0.6372; neighbours 3 C at 1.78–1.82 Å, 1 Ge at 2.28 Å, 2 Co at 2.60 Å
Co ×2 at 0.6317 0.7883 0.0752; neighbours 4 C at 1.79–1.81 Å, 1 Ge at 2.35 Å
Co ×2 at 0.3954 0.5434 0.2911; neighbours 3 C at 1.78–1.83 Å, 1 Ge at 2.27 Å, 2 Co at 2.60–2.62 Å
Ge ×2 at 0.5279 0.2509 0.7814; neighbours 4 Co at 2.27–2.35 Å
C ×2 at 0.9785 0.1541 0.5825; neighbours 1 O at 1.14 Å, 1 Co at 1.82 Å
C ×2 at 0.7273 0.6386 0.3432; neighbours 1 O at 1.14 Å, 1 Co at 1.79 Å
C ×2 at 0.2390 0.1689 0.0310; neighbours 1 O at 1.13 Å, 1 Co at 1.81 Å
C ×2 at 0.7279 0.5173 0.6054; neighbours 1 O at 1.14 Å, 1 Co at 1.83 Å
C ×2 at 0.4969 0.0418 0.6273; neighbours 1 O at 1.14 Å, 1 Co at 1.78 Å
C ×2 at 0.9423 0.1521 0.7689; neighbours 1 O at 1.14 Å, 1 Co at 1.78 Å
C ×2 at 0.3729 0.7267 0.4754; neighbours 1 O at 1.14 Å, 1 Co at 1.82 Å
C ×2 at 0.4111 0.0171 0.8695; neighbours 1 O at 1.14 Å, 1 Co at 1.79 Å
C ×2 at 0.1872 0.3944 0.9070; neighbours 1 O at 1.14 Å, 1 Co at 1.80 Å
C ×2 at 0.4559 0.7447 0.0369; neighbours 1 O at 1.14 Å, 1 Co at 1.81 Å
C ×2 at 0.3793 0.6163 0.7347; neighbours 1 O at 1.14 Å, 1 Co at 1.79 Å
C ×2 at 0.3125 0.4846 0.2060; neighbours 1 O at 1.14 Å, 1 Co at 1.78 Å
C ×2 at 0.1566 0.0679 0.3081; neighbours 1 O at 1.14 Å, 1 Co at 1.79 Å
O ×2 at 0.1173 0.4356 0.6703; neighbours 1 C at 1.14 Å
O ×2 at 0.4368 0.8928 0.8353; neighbours 1 C at 1.14 Å
O ×2 at 0.1440 0.2028 0.3047; neighbours 1 C at 1.14 Å
O ×2 at 0.2014 0.4374 0.4580; neighbours 1 C at 1.14 Å
O ×2 at 0.0743 0.5113 0.8960; neighbours 1 C at 1.14 Å
O ×2 at 0.0868 0.1512 0.5176; neighbours 1 C at 1.14 Å
O ×2 at 0.7353 0.5546 0.8505; neighbours 1 C at 1.14 Å
O ×2 at 0.3470 0.7149 0.0123; neighbours 1 C at 1.14 Å
O ×2 at 0.0221 0.1545 0.8202; neighbours 1 C at 1.14 Å
O ×2 at 0.6958 0.2937 0.4534; neighbours 1 C at 1.14 Å
O ×2 at 0.2364 0.7188 0.7525; neighbours 1 C at 1.14 Å
O ×2 at 0.8412 0.8637 0.9042; neighbours 1 C at 1.13 Å
O ×2 at 0.4817 0.9168 0.6207; neighbours 1 C at 1.14 Å
Volume 484.5 Å³ per formula unit, formation energy -21.72 eV per formula unit

---

Zr4Mo
Space group P-1 (No. 2), 10 atoms in the conventional cell
Cell: a = 5.668 Å, b = 5.855 Å, c = 7.529 Å, α = 80.23 °, β = 72.82 °, γ = 62.99 °
Zr ×2 at 0.2473 0.4423 0.0997; neighbours 4 Mo at 2.94–3.52 Å, 10 Zr at 3.13–3.32 Å
Zr ×2 at 0.7327 0.3254 0.3095; neighbours 3 Mo at 2.83–3.88 Å, 11 Zr at 3.04–3.46 Å
Zr ×2 at 0.2147 0.2360 0.5376; neighbours 2 Mo at 2.86–3.93 Å, 12 Zr at 3.03–4.12 Å
Zr ×2 at 0.3090 0.8686 0.2573; neighbours 3 Mo at 2.74–3.35 Å, 12 Zr at 3.03–4.26 Å
Mo ×2 at 0.7922 0.9515 0.0857; neighbours 2 Mo at 2.59–3.68 Å, 12 Zr at 2.74–3.93 Å
Volume 106.3 Å³ per formula unit, formation energy 0.10 eV per formula unit

* * *

Relaxed crystal structures (±0.05 eV/atom)

YPt2Sn
Space group P6_3/mmc (No. 194), 8 atoms in the conventional cell
Cell: a = 4.490 Å, c = 8.971 Å
Y ×2 at 0.6667 0.3333 0.7500; neighbours 8 Pt at 2.97–3.03 Å, 6 Sn at 3.43 Å, 6 Y at 4.49 Å
Sn ×2 at 0.0000 0.0000 0.0000; neighbours 6 Pt at 2.71 Å, 6 Y at 3.43 Å
Pt ×4 at 0.6667 0.3333 0.4118; neighbours 3 Sn at 2.71 Å, 4 Pt at 2.90–3.04 Å, 4 Y at 2.97–3.03 Å
Volume 78.3 Å³ per formula unit, formation energy -1.055 eV/atom

Na6Ca4Ta8Si9S9O72
Space group P1 (No. 1), 108 atoms in the conventional cell
Cell: a = 8.697 Å, b = 8.709 Å, c = 22.703 Å, α = 89.38 °, β = 89.64 °, γ = 60.61 °
Na: neighbours 4 to 6 O at 2.22–3.02 Å
Ca: neighbours 6 O at 2.14–2.45 Å
Ta: neighbours 6 O at 1.81–2.41 Å
Si: neighbours 4 O at 1.54–1.74 Å
S: neighbours 4 O at 1.42–1.55 Å
O: neighbours 0 to 1 Si at 1.54–1.74 Å, 0 to 1 Ta at 1.81–2.41 Å, 0 to 1 S at 1.42–1.55 Å, 0 to 1 Ca at 2.14–2.45 Å, 0 to 1 Na at 2.22–3.02 Å
Volume 1498.0 Å³ per formula unit, formation energy -2.536 eV/atom

LiH4N3O6
Space group C2/c (No. 15), 56 atoms in the conventional cell
Cell: a = 12.505 Å, b = 7.621 Å, c = 6.115 Å, β = 115.00 °
Li ×4 at 0.0000 0.9306 0.7500; neighbours 6 O at 1.98–2.33 Å
H ×8 at 0.1144 0.2105 0.7225; neighbours 1 O at 0.97 Å
H ×8 at 0.6808 0.5490 0.6960; neighbours 1 O at 0.97 Å
N ×4 at 0.0000 0.4669 0.7500; neighbours 2 N at 1.37 Å
N ×8 at 0.9040 0.5601 0.7356; neighbours 2 O at 1.22–1.24 Å, 1 N at 1.37 Å
O ×8 at 0.8955 0.7192 0.7446; neighbours 1 N at 1.22 Å, 1 Li at 2.07 Å
O ×8 at 0.6026 0.5898 0.6687; neighbours 2 H at 0.97 Å, 2 Li at 1.98–2.33 Å
O ×8 at 0.1775 0.4590 0.7835; neighbours 1 N at 1.24 Å
Volume 132.1 Å³ per formula unit, formation energy -0.687 eV/atom